# Crystal structures (calculated, from a machine-learned potential, ±0.05 eV per atom)

### Ce2ZrO6
Space group Immm (No. 71), 18 atoms in the conventional cell
Cell: a = 3.748 Å, b = 5.285 Å, c = 11.172 Å
Ce ×4 at 0.0000 0.0000 0.1645; neighbours 8 O at 2.31–2.34 Å
Zr ×2 at 0.5000 0.5000 0.0000; neighbours 8 O at 2.21–2.25 Å
O ×8 at 0.0000 0.7563 0.3394; neighbours 1 Zr at 2.21 Å, 3 Ce at 2.31–2.34 Å
O ×4 at 0.5000 0.2363 0.5000; neighbours 2 Zr at 2.25 Å, 2 Ce at 2.31 Å
Volume 110.6 Å³ per formula unit, formation energy -33.85 eV per formula unit

---

### NaAlTaP3O12
Space group R3c (No. 161), 108 atoms in the conventional cell
Cell: a = 8.465 Å, c = 21.710 Å
Na ×6 at 0.3333 0.6667 0.1615; neighbours 6 O at 2.34–2.56 Å
Ta ×6 at 0.3333 0.6667 0.3095; neighbours 6 O at 1.93–1.97 Å
Al ×6 at 0.3333 0.6667 0.0216; neighbours 6 O at 1.87–1.91 Å
P ×18 at 0.2936 0.0143 0.2521; neighbours 4 O at 1.50–1.56 Å
O ×18 at 0.1983 0.0285 0.3081; neighbours 1 P at 1.50 Å, 1 Al at 1.87 Å
O ×18 at 0.4706 0.3150 0.0266; neighbours 1 P at 1.55 Å, 1 Ta at 1.93 Å
O ×18 at 0.3662 0.5120 0.0776; neighbours 1 P at 1.50 Å, 1 Al at 1.91 Å, 1 Na at 2.34 Å
O ×18 at 0.3119 0.8401 0.2548; neighbours 1 P at 1.56 Å, 1 Ta at 1.97 Å, 1 Na at 2.56 Å
Volume 224.5 Å³ per formula unit, formation energy -51.08 eV per formula unit

---

### NdO3
Space group P1 (No. 1), 8 atoms in the conventional cell
Cell: a = 4.088 Å, b = 4.120 Å, c = 7.639 Å, α = 79.73 °, β = 75.28 °, γ = 60.81 °
Nd ×1 at 0.7464 0.7782 0.7482; neighbours 12 O at 2.39–3.34 Å
Nd ×1 at 0.2281 0.1711 0.3680; neighbours 11 O at 2.22–3.32 Å
O ×1 at 0.1197 0.1256 0.6695; neighbours 4 Nd at 2.22–2.47 Å
O ×1 at 0.6773 0.4526 0.1810; neighbours 1 O at 1.33 Å, 4 Nd at 2.63–3.34 Å
O ×1 at 0.8779 0.8204 0.4209; neighbours 4 Nd at 2.39–2.43 Å
O ×1 at 0.5530 0.7892 0.0943; neighbours 1 O at 1.33 Å, 2 Nd at 2.52–2.56 Å
O ×1 at 0.3700 0.4309 0.8537; neighbours 1 O at 1.42 Å, 3 Nd at 2.48–2.52 Å
O ×1 at 0.4263 0.4355 0.6624; neighbours 1 O at 1.42 Å, 6 Nd at 2.39–3.32 Å
Volume 54.2 Å³ per formula unit, formation energy -8.51 eV per formula unit

---

### CaFe2Si4O12
Space group C2 (No. 5), 38 atoms in the conventional cell
Cell: a = 9.597 Å, b = 8.779 Å, c = 5.259 Å, β = 106.97 °
Ca ×2 at 0.5000 0.8039 0.5000; neighbours 8 O at 2.35–2.66 Å
Fe ×2 at 0.5000 0.5907 0.0000; neighbours 6 O at 1.98–2.03 Å
Fe ×2 at 0.5000 0.3884 0.5000; neighbours 6 O at 1.89–2.19 Å
Si ×4 at 0.2916 0.0907 0.4865; neighbours 4 O at 1.58–1.64 Å
Si ×4 at 0.2907 0.9115 0.9780; neighbours 4 O at 1.61–1.65 Å
O ×4 at 0.8848 0.9284 0.1192; neighbours 1 Si at 1.62 Å, 2 Fe at 2.01 Å
O ×4 at 0.6492 0.2594 0.4579; neighbours 1 Si at 1.58 Å, 1 Fe at 1.89 Å
O ×4 at 0.8862 0.0832 0.6091; neighbours 1 Si at 1.63 Å, 2 Fe at 2.03–2.19 Å, 1 Ca at 2.38 Å
O ×4 at 0.3506 0.0063 0.2599; neighbours 2 Si at 1.64 Å, 1 Ca at 2.40 Å
O ×4 at 0.3641 0.7471 0.0600; neighbours 1 Si at 1.61 Å, 1 Fe at 1.98 Å, 1 Ca at 2.35 Å
O ×4 at 0.3554 0.9813 0.7473; neighbours 2 Si at 1.63 Å, 1 Ca at 2.66 Å
Volume 211.9 Å³ per formula unit, formation energy -54.03 eV per formula unit

---

### Gd3Os4Ge13
Space group Pm-3n (No. 223), 40 atoms in the conventional cell
Cell: a = 8.996 Å
Gd ×6 at 0.5000 0.0000 0.2500; neighbours 12 Ge at 3.18–3.23 Å, 4 Os at 3.18 Å, 2 Gd at 4.50 Å
Ge ×2 at 0.0000 0.0000 0.0000
Ge ×24 at 0.2961 0.8555 0.0000; neighbours 2 Os at 2.48 Å, 1 Ge at 2.60 Å, 3 Gd at 3.18–3.23 Å
Os ×8 at 0.2500 0.7500 0.2500; neighbours 6 Ge at 2.48 Å, 3 Gd at 3.18 Å
Volume 364.1 Å³ per formula unit, formation energy -7.28 eV per formula unit

---

### La2AgSn
Space group Fm-3m (No. 225), 16 atoms in the conventional cell
Cell: a = 7.718 Å
La ×8 at 0.2500 0.2500 0.2500; neighbours 4 Sn at 3.34 Å, 4 Ag at 3.34 Å, 6 La at 3.86 Å
Ag ×4 at 0.0000 0.0000 0.0000; neighbours 8 La at 3.34 Å
Sn ×4 at 0.0000 0.0000 0.5000; neighbours 8 La at 3.34 Å
Volume 114.9 Å³ per formula unit, formation energy -2.35 eV per formula unit

---

### MgV4O7F5
Space group P1 (No. 1), 17 atoms in the conventional cell
Cell: a = 5.055 Å, b = 5.280 Å, c = 8.724 Å, α = 106.12 °, β = 90.25 °, γ = 117.51 °
Mg ×1 at 0.5493 0.0832 0.8443; neighbours 3 F at 1.98–2.02 Å, 3 O at 1.98–2.11 Å
V ×1 at 0.7301 0.5265 0.2414; neighbours 3 O at 1.62–2.02 Å, 3 F at 1.90–2.08 Å
V ×1 at 0.0559 0.0194 0.0134; neighbours 4 O at 1.68–2.04 Å, 2 F at 2.09 Å
V ×1 at 0.4518 0.9983 0.4771; neighbours 3 O at 1.63–2.23 Å, 3 F at 1.87–2.01 Å
V ×1 at 0.1961 0.4502 0.7561; neighbours 4 O at 1.67–2.01 Å, 2 F at 2.11–2.22 Å
O ×1 at 0.3280 0.2279 0.5739; neighbours 2 V at 1.65–2.01 Å
O ×1 at 0.3025 0.2511 0.1836; neighbours 2 V at 1.68–1.93 Å
O ×1 at 0.8275 0.2460 0.6850; neighbours 2 V at 1.67–2.23 Å, 1 Mg at 2.05 Å
O ×1 at 0.1740 0.7458 0.3318; neighbours 2 V at 1.63–2.02 Å
O ×1 at 0.1966 0.7597 0.9242; neighbours 2 V at 1.82–1.87 Å, 1 Mg at 2.11 Å
O ×1 at 0.2653 0.2490 0.8781; neighbours 2 V at 1.83–1.90 Å, 1 Mg at 1.98 Å
O ×1 at 0.7738 0.7371 0.1293; neighbours 2 V at 1.62–2.04 Å
F ×1 at 0.7216 0.2413 0.3671; neighbours 2 V at 1.87–2.08 Å
F ×1 at 0.8016 0.2445 0.0578; neighbours 1 Mg at 1.98 Å, 2 V at 2.02–2.09 Å
F ×1 at 0.3032 0.7676 0.6323; neighbours 2 V at 1.99–2.11 Å, 1 Mg at 2.02 Å
F ×1 at 0.6840 0.7784 0.8287; neighbours 1 Mg at 1.99 Å, 2 V at 2.09–2.22 Å
F ×1 at 0.6762 0.7618 0.4351; neighbours 2 V at 1.90–2.01 Å
Volume 196.0 Å³ per formula unit, formation energy -46.07 eV per formula unit

---

### Pm2AgZn
Space group Fm-3m (No. 225), 16 atoms in the conventional cell
Cell: a = 7.302 Å
Pm ×8 at 0.2500 0.7500 0.2500; neighbours 4 Ag at 3.16 Å, 4 Zn at 3.16 Å, 6 Pm at 3.65 Å
Zn ×4 at 0.5000 0.5000 0.5000; neighbours 8 Pm at 3.16 Å
Ag ×4 at 0.0000 0.0000 0.0000; neighbours 8 Pm at 3.16 Å
Volume 97.3 Å³ per formula unit, formation energy -1.13 eV per formula unit